Relaxed crystal structures (computed, machine-learned potential, ±0.03 eV/atom)

Pr3ReO7
Space group Cmcm (No. 63), 44 atoms in the conventional cell
Cell: a = 10.896 Å, b = 7.329 Å, c = 7.579 Å
Pr ×8 at 0.2227 0.3075 0.7500; neighbours 7 O at 2.28–2.55 Å
Pr ×4 at 0.5000 0.5000 0.0000; neighbours 8 O at 2.37–2.69 Å
Re ×4 at 0.0000 0.5000 0.5000; neighbours 6 O at 1.96–1.99 Å
O ×8 at 0.6297 0.4722 0.2500; neighbours 4 Pr at 2.28–2.37 Å
O ×16 at 0.6263 0.1868 0.5400; neighbours 1 Re at 1.96 Å, 3 Pr at 2.44–2.69 Å
O ×4 at 0.5000 0.9164 0.7500; neighbours 2 Re at 1.99 Å, 2 Pr at 2.55 Å
Volume 151.3 Å³ per formula unit, formation energy -3.130 eV/atom

---

PrRe2O8
Space group Cm (No. 8), 22 atoms in the conventional cell
Cell: a = 10.444 Å, b = 6.427 Å, c = 5.299 Å, β = 93.48 °
Pr ×2 at 0.9958 0.0000 0.5138; neighbours 6 O at 2.29–2.42 Å
Re ×2 at 0.3405 0.0000 0.8331; neighbours 4 O at 1.76 Å
Re ×2 at 0.6503 0.0000 0.1610; neighbours 5 O at 1.71–2.41 Å
O ×4 at 0.3813 0.2435 0.6999; neighbours 1 Re at 1.78 Å, 1 Pr at 2.29 Å
O ×2 at 0.1699 0.0000 0.8104; neighbours 1 Re at 1.78 Å, 1 Pr at 2.33 Å
O ×2 at 0.4193 0.0000 0.1372; neighbours 2 Re at 1.76–2.41 Å
O ×4 at 0.6108 0.2351 0.3030; neighbours 1 Re at 1.75 Å, 1 Pr at 2.40 Å
O ×2 at 0.6217 0.0000 0.8393; neighbours 1 Re at 1.71 Å
O ×2 at 0.8174 0.0000 0.1996; neighbours 1 Re at 1.74 Å, 1 Pr at 2.42 Å
Volume 177.5 Å³ per formula unit, formation energy -2.016 eV/atom

---

Pr3Re2O10
Space group C2/m (No. 12), 30 atoms in the conventional cell
Cell: a = 7.728 Å, b = 7.702 Å, c = 7.008 Å, β = 114.91 °
Pr ×2 at 0.5000 0.5000 0.0000; neighbours 8 O at 2.37–2.50 Å
Pr ×4 at 0.5000 0.2429 0.5000; neighbours 12 O at 2.34–3.17 Å
Re ×4 at 0.6342 0.0000 0.1756; neighbours 6 O at 1.87–2.02 Å, 1 Re at 2.46 Å
O ×8 at 0.6358 0.7602 0.2151; neighbours 1 Re at 1.87 Å, 3 Pr at 2.46–2.68 Å
O ×4 at 0.6496 0.0000 0.9029; neighbours 2 Re at 1.96–2.02 Å, 3 Pr at 2.50–3.17 Å
O ×4 at 0.6706 0.0000 0.4749; neighbours 1 Re at 2.00 Å, 4 Pr at 2.34–3.17 Å
O ×4 at 0.9095 0.0000 0.2836; neighbours 1 Re at 1.93 Å, 3 Pr at 2.37–2.41 Å
Volume 189.2 Å³ per formula unit, formation energy -2.783 eV/atom